Relaxed crystal structures (calculated, ±0.03 eV/atom)

ZnCdC4N4Se4
Space group I-4 (No. 82), 28 atoms in the conventional cell
Cell: a = 11.283 Å, c = 4.549 Å
Zn ×2 at 0.5000 0.0000 0.2500; neighbours 4 N at 1.96 Å
Cd ×2 at 0.0000 0.0000 0.0000; neighbours 4 Se at 2.66 Å
C ×8 at 0.7200 0.0770 0.8810; neighbours 1 N at 1.16 Å, 1 Se at 1.81 Å
Se ×8 at 0.8489 0.1251 0.6764; neighbours 1 C at 1.81 Å, 1 Cd at 2.66 Å
N ×8 at 0.6358 0.0475 0.0088; neighbours 1 C at 1.16 Å, 1 Zn at 1.96 Å
Volume 289.6 Å³ per formula unit, formation energy 0.119 eV/atom

Na3CdCPO7
Space group P2_1/m (No. 11), 26 atoms in the conventional cell
Cell: a = 5.120 Å, b = 6.830 Å, c = 9.050 Å, β = 90.35 °
Na ×2 at 0.2392 0.2500 0.9171; neighbours 6 O at 2.33–2.70 Å
Na ×4 at 0.7573 0.9995 0.7468; neighbours 7 O at 2.33–2.92 Å
Cd ×2 at 0.2300 0.7500 0.6313; neighbours 6 O at 2.18–2.46 Å
P ×2 at 0.2992 0.2500 0.5936; neighbours 4 O at 1.54 Å
C ×2 at 0.2633 0.7500 0.9393; neighbours 3 O at 1.28 Å
O ×2 at 0.7123 0.2500 0.9195; neighbours 1 C at 1.28 Å, 4 Na at 2.33–2.70 Å
O ×2 at 0.0350 0.7500 0.8791; neighbours 1 C at 1.29 Å, 3 Na at 2.33–2.52 Å, 1 Cd at 2.46 Å
O ×2 at 0.4685 0.7500 0.8570; neighbours 1 C at 1.29 Å, 1 Cd at 2.37 Å, 3 Na at 2.47–2.53 Å
O ×4 at 0.2062 0.0706 0.6816; neighbours 1 P at 1.54 Å, 1 Cd at 2.24 Å, 3 Na at 2.43–2.92 Å
O ×2 at 0.6011 0.2500 0.5895; neighbours 1 P at 1.55 Å, 1 Cd at 2.18 Å, 2 Na at 2.36 Å
O ×2 at 0.8002 0.7500 0.5669; neighbours 1 P at 1.54 Å, 1 Cd at 2.27 Å, 2 Na at 2.37 Å
Volume 158.2 Å³ per formula unit, formation energy -2.171 eV/atom

Na2CdZrC8O24
Space group P1 (No. 1), 108 atoms in the conventional cell
Cell: a = 7.971 Å, b = 8.036 Å, c = 26.238 Å, α = 90.27 °, β = 90.15 °, γ = 119.45 °
Na: neighbours 6 to 8 O at 2.34–2.88 Å
Zr: neighbours 8 O at 2.15–2.28 Å
Cd: neighbours 8 O at 2.29–2.58 Å
C: neighbours 2 O at 1.23–1.28 Å, 1 C at 1.53 Å
O: neighbours 0 to 1 O at 1.20 Å, 0 to 2 Na at 2.34–2.88 Å, 0 to 1 C at 1.23–1.28 Å, 0 to 1 Cd at 2.29–2.58 Å, 0 to 1 Zr at 2.15–2.28 Å
Volume 487.8 Å³ per formula unit, formation energy -1.090 eV/atom

CdCO3
Space group R-3c (No. 167), 30 atoms in the conventional cell
Cell: a = 4.914 Å, c = 16.142 Å
Cd ×6 at 0.6667 0.3333 0.3333; neighbours 6 O at 2.28 Å
C ×6 at 0.0000 0.0000 0.2500; neighbours 3 O at 1.28 Å
O ×18 at 0.0000 0.7388 0.2500; neighbours 1 C at 1.28 Å, 2 Cd at 2.28 Å
Volume 56.3 Å³ per formula unit, formation energy -1.588 eV/atom
Same arrangement of atoms: CaCO3, MgCO3, NaCO3, ScBO3

CdCO3 polymorphs (±0.8 kcal/mol)

A) R32, 57.3 Å³ per formula unit, energy above the lowest 3.8 kcal/mol; a = 4.832 Å, c = 8.494 Å
   Cd: 6 O at 2.29 Å
   C: 3 O at 1.28 Å
   O: 1 C at 1.28 Å, 2 Cd at 2.29 Å

B) R-3c, 56.3 Å³ per formula unit, energy above the lowest 0.0 kcal/mol; a = 4.914 Å, c = 16.142 Å
   Cd: 6 O at 2.28 Å
   C: 3 O at 1.28 Å
   O: 1 C at 1.28 Å, 2 Cd at 2.28 Å

C) P2_1/c, 61.6 Å³ per formula unit, energy above the lowest 69.6 kcal/mol; a = 7.064 Å, b = 5.958 Å, c = 13.406 Å, β = 119.2 °
   Cd: 7 O at 2.21–2.60 Å
   C: 2 O at 1.23–1.28 Å, 1 C at 1.55 Å
   O: 0 to 1 C at 1.23–1.28 Å, 1 to 3 Cd at 2.21–2.60 Å, 0 to 1 O at 1.56 Å

Mg14CdC polymorphs (±2 kcal/mol)

A) Cm, 353.0 Å³ per formula unit, energy above the lowest 0.0 kcal/mol; a = 10.895 Å, b = 6.274 Å, c = 10.494 Å, β = 100.1 °
   Mg: 9 to 12 Mg at 3.07–3.27 Å, 0 to 2 Cd at 3.09–3.18 Å, 0 to 1 C at 2.17–2.20 Å
   Cd: 12 Mg at 3.09–3.18 Å
   C: 6 Mg at 2.17–2.20 Å

B) Amm2, 337.6 Å³ per formula unit, energy above the lowest 15.9 kcal/mol; a = 8.710 Å, b = 7.753 Å, c = 10.000 Å
   Mg: 8 to 11 Mg at 2.82–3.38 Å, 0 to 1 C at 2.37–2.51 Å, 0 to 2 Cd at 2.93–3.35 Å
   Cd: 12 Mg at 2.93–3.35 Å
   C: 8 Mg at 2.37–2.51 Å

C) Pm, 337.6 Å³ per formula unit, energy above the lowest 15.5 kcal/mol; a = 6.314 Å, b = 8.718 Å, c = 6.317 Å, β = 103.9 °
   Mg: 8 to 11 Mg at 2.80–3.37 Å, 0 to 1 C at 2.36–2.60 Å, 0 to 2 Cd at 2.93–3.39 Å
   Cd: 12 Mg at 2.93–3.39 Å
   C: 8 Mg at 2.36–2.60 Å

CdC4N6 polymorphs (±7 meV/atom)

A) Pnnm, 176.4 Å³ per formula unit, relative energy 0 meV/atom
   Cd: 6 N at 2.29–2.38 Å
   C: 2 N at 1.16–1.31 Å
   N: 2 C at 1.31 Å, 1 Cd at 2.38 Å
   N: 1 C at 1.16 Å, 1 Cd at 2.29 Å

B) P2_1/c, 175.4 Å³ per formula unit, relative energy 0 meV/atom
   Cd: 6 N at 2.29–2.37 Å
   C: 2 N at 1.16–1.31 Å
   C: 2 N at 1.16–1.31 Å
   N: 1 C at 1.16 Å, 1 Cd at 2.29 Å
   N: 2 C at 1.31 Å, 1 Cd at 2.37 Å
   N: 1 C at 1.16 Å, 1 Cd at 2.29 Å

Relaxed crystal structures (±1.2 kcal/mol per atom)

### CdC2N6S2O6
Space group Pc (No. 7), 34 atoms in the conventional cell
Cell: a = 4.781 Å, b = 9.118 Å, c = 12.363 Å, β = 110.04 °
Cd ×2 at 0.2155 0.8637 0.9191; neighbours 1 N at 2.19 Å, 5 O at 2.29–2.51 Å
C ×2 at 0.4323 0.8306 0.3697; neighbours 2 N at 1.17–1.30 Å
C ×2 at 0.5606 0.7312 0.6630; neighbours 2 N at 1.22 Å
S ×2 at 0.0725 0.1623 0.1779; neighbours 2 N at 1.69 Å
S ×2 at 0.6846 0.3946 0.8190; neighbours 1 N at 1.59 Å, 1 O at 1.98 Å
N ×2 at 0.6086 0.7753 0.3205; neighbours 1 C at 1.30 Å, 1 S at 1.59 Å
N ×2 at 0.3527 0.7153 0.6986; neighbours 1 C at 1.23 Å, 1 S at 1.69 Å
N ×2 at 0.2774 0.9000 0.4061; neighbours 1 C at 1.17 Å, 1 Cd at 2.19 Å
N ×2 at 0.7719 0.7271 0.6284; neighbours 1 C at 1.22 Å, 1 S at 1.69 Å
N ×2 at 0.8295 0.8577 0.0431; neighbours 3 O at 1.22–1.29 Å
N ×2 at 0.1833 0.5350 0.9602; neighbours 3 O at 1.21–1.29 Å
O ×2 at 0.7168 0.1518 0.4321; neighbours 1 N at 1.29 Å, 2 Cd at 2.35–2.45 Å
O ×2 at 0.4132 0.4412 0.5390; neighbours 1 N at 1.21 Å
O ×2 at 0.0631 0.3749 0.3812; neighbours 1 N at 1.25 Å, 1 Cd at 2.29 Å
O ×2 at 0.1032 0.1560 0.5882; neighbours 1 N at 1.24 Å, 1 Cd at 2.34 Å
O ×2 at 0.6647 0.8814 0.0982; neighbours 1 N at 1.22 Å, 1 Cd at 2.51 Å
O ×2 at 0.0504 0.4104 0.9558; neighbours 1 N at 1.29 Å, 1 S at 1.98 Å
Volume 253.2 Å³ per formula unit, formation energy 55 kcal/mol

---

### RbCdC3N3S3
Space group P2_1/c (No. 14), 44 atoms in the conventional cell
Cell: a = 5.679 Å, b = 13.003 Å, c = 13.485 Å, β = 111.41 °
Rb ×4 at 0.9165 0.2819 0.2867; neighbours 3 N at 2.96–3.26 Å, 7 S at 3.38–4.24 Å
Cd ×2 at 0.0000 0.0000 0.0000; neighbours 4 N at 2.29–2.31 Å, 2 S at 2.70 Å
Cd ×2 at 0.5000 0.0000 0.5000; neighbours 2 N at 2.32 Å, 4 S at 2.70–2.72 Å
C ×4 at 0.4996 0.1293 0.9905; neighbours 1 N at 1.17 Å, 1 S at 1.65 Å
C ×4 at 0.0827 0.4071 0.0962; neighbours 1 N at 1.17 Å, 1 S at 1.64 Å
C ×4 at 0.3618 0.0548 0.2457; neighbours 1 N at 1.17 Å, 1 S at 1.65 Å
S ×4 at 0.7887 0.1764 0.0334; neighbours 1 C at 1.65 Å, 1 Cd at 2.70 Å, 2 Rb at 3.50–3.69 Å
S ×4 at 0.3231 0.3442 0.0849; neighbours 1 C at 1.64 Å, 1 Cd at 2.70 Å, 3 Rb at 3.57–4.24 Å
S ×4 at 0.4940 0.1350 0.3453; neighbours 1 C at 1.65 Å, 1 Cd at 2.72 Å, 2 Rb at 3.38–3.62 Å
N ×4 at 0.2922 0.4024 0.4588; neighbours 1 C at 1.17 Å, 1 Cd at 2.31 Å, 1 Rb at 2.96 Å
N ×4 at 0.9066 0.4483 0.1041; neighbours 1 C at 1.17 Å, 1 Cd at 2.32 Å, 1 Rb at 3.26 Å
N ×4 at 0.2668 0.9978 0.1751; neighbours 1 C at 1.17 Å, 1 Cd at 2.29 Å, 1 Rb at 3.10 Å
Volume 231.8 Å³ per formula unit, formation energy -37 kcal/mol

---

### Cd2RuC6N6
Space group P-31m (No. 162), 15 atoms in the conventional cell
Cell: a = 6.311 Å, c = 6.639 Å
Cd ×2 at 0.6667 0.3333 0.5000; neighbours 6 N at 2.35 Å
Ru ×1 at 0.0000 0.0000 0.0000; neighbours 6 C at 2.01 Å
C ×6 at 0.2519 0.0000 0.1840; neighbours 1 N at 1.17 Å, 1 Ru at 2.01 Å
N ×6 at 0.3883 0.3883 0.6955; neighbours 1 C at 1.17 Å, 2 Cd at 2.35 Å
Volume 229.0 Å³ per formula unit, formation energy 61 kcal/mol
Same arrangement of atoms: Cd2OsC6N6, Mn2FeC6N6, Mn2RuC6N6, Mn2OsC6N6

---

### CdC12N6S4
Space group P-1 (No. 2), 23 atoms in the conventional cell
Cell: a = 5.723 Å, b = 8.046 Å, c = 10.132 Å, α = 111.50 °, β = 97.41 °, γ = 100.37 °
Cd ×1 at 0.0000 0.0000 0.0000; neighbours 4 N at 2.27–2.61 Å, 2 S at 2.61 Å
C ×2 at 0.7197 0.6501 0.3367; neighbours 2 C at 1.33–1.40 Å, 1 N at 1.34 Å
C ×2 at 0.9412 0.5989 0.3295; neighbours 2 C at 1.40–1.43 Å
C ×2 at 0.7257 0.4870 0.3400; neighbours 2 C at 1.33–1.43 Å, 1 S at 1.70 Å
C ×2 at 0.4984 0.8958 0.3468; neighbours 1 N at 1.18 Å
C ×2 at 0.5337 0.2116 0.9944; neighbours 1 N at 1.17 Å, 1 S at 1.65 Å
C ×2 at 0.8388 0.1932 0.3122; neighbours 1 N at 1.16 Å, 1 S at 1.70 Å
S ×2 at 0.2916 0.2957 0.0107; neighbours 1 C at 1.65 Å, 1 Cd at 2.61 Å
S ×2 at 0.5959 0.2833 0.3473; neighbours 2 C at 1.70 Å
N ×2 at 0.5957 0.7771 0.3412; neighbours 2 C at 1.18–1.34 Å
N ×2 at 0.7050 0.1513 0.9840; neighbours 1 C at 1.17 Å, 1 Cd at 2.27 Å
N ×2 at 0.0025 0.1342 0.2775; neighbours 1 C at 1.16 Å, 1 Cd at 2.61 Å
Volume 417.2 Å³ per formula unit, formation energy 442 kcal/mol

Relaxed crystal structures (±5 kJ/mol per atom)

CdH4C4N6S4
Space group C2/c (No. 15), 76 atoms in the conventional cell
Cell: a = 12.398 Å, b = 10.759 Å, c = 7.750 Å, β = 92.36 °
Cd ×4; neighbours 2 N at 2.29 Å, 2 S at 2.52 Å
H ×8; neighbours 1 N at 1.02 Å
H ×8; neighbours 1 N at 1.01 Å
C ×8; neighbours 1 N at 1.31 Å, 2 S at 1.73 Å
C ×8; neighbours 2 N at 1.32–1.34 Å, 1 S at 1.75 Å
S ×8; neighbours 2 C at 1.74 Å
S ×8; neighbours 1 C at 1.73 Å, 1 Cd at 2.52 Å
N ×8; neighbours 2 H at 1.01 Å, 1 C at 1.34 Å
N ×8; neighbours 1 C at 1.32 Å, 1 N at 1.37 Å
N ×8; neighbours 1 C at 1.31 Å, 1 N at 1.37 Å, 1 Cd at 2.29 Å
Volume 258.2 Å³ per formula unit, formation energy 145 kJ/mol

Y3Cu4Sn4
Space group Immm (No. 71), 22 atoms in the conventional cell
Cell: a = 4.412 Å, b = 6.890 Å, c = 14.547 Å
Y ×2; neighbours 6 Sn at 3.01–3.14 Å, 8 Cu at 3.57 Å, 6 Y at 3.94–4.41 Å
Y ×4; neighbours 6 Cu at 3.13–3.16 Å, 8 Sn at 3.13–3.66 Å, 5 Y at 3.81–4.41 Å
Cu ×8; neighbours 4 Sn at 2.60–2.70 Å, 3 Cu at 2.60–3.30 Å, 5 Y at 3.13–3.57 Å
Sn ×4; neighbours 6 Cu at 2.64–2.70 Å, 5 Y at 3.13–3.66 Å
Sn ×4; neighbours 2 Cu at 2.60 Å, 1 Sn at 2.78 Å, 6 Y at 3.01–3.23 Å
Volume 221.1 Å³ per formula unit, formation energy -689 kJ/mol

NdReO3
Space group Pm-3m (No. 221), 5 atoms in the conventional cell
Cell: a = 3.946 Å
Nd ×1; neighbours 12 O at 2.79 Å
Re ×1; neighbours 6 O at 1.97 Å
O ×3; neighbours 2 Re at 1.97 Å, 4 Nd at 2.79 Å
Volume 61.4 Å³ per formula unit, formation energy -1019 kJ/mol
Same arrangement of atoms: CeMnO3, NaTcO3, RbCaH3, BiNbO3

Ca3CdO4 polymorphs (±7 meV/atom)

A) P4/mmm, 107.6 Å³ per formula unit, energy above the lowest 1 meV/atom; a = 3.369 Å, c = 9.478 Å
   Ca (0.000, 0.000, 0.755): 6 O at 2.32–2.42 Å
   Ca (0.500, 0.500, 0.500): 6 O at 2.38 Å
   Cd (0.500, 0.500, 0.000): 6 O at 2.35–2.38 Å
   O (0.500, 0.500, 0.248): 1 Cd at 2.35 Å, 5 Ca at 2.38 Å
   O (0.000, 0.000, 0.000): 2 Ca at 2.32 Å, 4 Cd at 2.38 Å
   O (0.000, 0.000, 0.500): 6 Ca at 2.38–2.42 Å
B) Cmmm, 107.3 Å³ per formula unit, energy above the lowest 0 meV/atom; a = 6.698 Å, b = 9.505 Å, c = 3.372 Å
   Ca (0.000, 0.500, 0.500): 6 O at 2.36 Å
   Ca (0.250, 0.250, 0.000): 6 O at 2.38 Å
   Cd (0.000, 0.000, 0.500): 6 O at 2.38 Å
   O (0.000, 0.748, 0.500): 5 Ca at 2.36–2.38 Å, 1 Cd at 2.39 Å
   O (0.249, 0.500, 0.000): 4 Ca at 2.37 Å, 2 Cd at 2.38 Å

CaCdMn9O10 polymorphs (±14 kJ/mol)

A) P1, 266.6 Å³ per formula unit, relative energy 218.7 kJ/mol; a = 6.124 Å, b = 6.152 Å, c = 8.572 Å, α = 69.0 °, β = 87.1 °, γ = 63.2 °
   Ca: 6 O at 2.26–2.50 Å
   Mn: 4 to 5 O at 2.01–2.36 Å, 0 to 2 Mn at 2.73–2.81 Å, 0 to 1 Cd at 2.70 Å
   Cd: 3 O at 2.29–2.53 Å, 1 Mn at 2.70 Å
   O: 3 to 5 Mn at 2.01–2.36 Å, 0 to 1 Cd at 2.29–2.53 Å, 0 to 1 Ca at 2.26–2.50 Å

B) P1, 269.6 Å³ per formula unit, relative energy 93.2 kJ/mol; a = 5.411 Å, b = 5.413 Å, c = 9.788 Å, α = 97.4 °, β = 94.3 °, γ = 107.3 °
   Ca: 4 O at 2.13–2.34 Å
   Mn: 4 to 6 O at 2.01–2.57 Å
   Cd: 3 O at 2.49–2.56 Å
   O: 3 to 6 Mn at 2.01–2.57 Å, 0 to 1 Ca at 2.13–2.34 Å, 0 to 1 Cd at 2.49–2.56 Å

C) P1, 246.8 Å³ per formula unit, relative energy 0.0 kJ/mol; a = 5.441 Å, b = 5.491 Å, c = 8.411 Å, α = 95.7 °, β = 91.1 °, γ = 99.1 °
   Ca: 5 O at 2.26–2.33 Å
   Mn: 5 to 6 O at 2.12–2.37 Å
   Cd: 5 O at 2.36–2.62 Å
   O: 4 to 6 Mn at 2.12–2.37 Å, 0 to 1 Cd at 2.36–2.62 Å, 0 to 1 Ca at 2.26–2.33 Å

D) P1, 285.9 Å³ per formula unit, relative energy 205.8 kJ/mol; a = 5.680 Å, b = 5.830 Å, c = 8.999 Å, α = 89.8 °, β = 89.0 °, γ = 73.6 °
   Ca: 6 O at 2.23–2.49 Å
   Mn: 3 to 5 O at 1.94–2.29 Å
   Cd: 2 O at 2.20–2.35 Å
   O: 3 to 5 Mn at 1.94–2.29 Å, 0 to 1 Cd at 2.20–2.35 Å, 0 to 1 Ca at 2.23–2.49 Å

E) P1, 265.3 Å³ per formula unit, relative energy 118.6 kJ/mol; a = 5.525 Å, b = 6.346 Å, c = 8.409 Å, α = 77.2 °, β = 75.4 °, γ = 70.1 °
   Ca: 4 O at 2.22–2.32 Å
   Mn: 4 to 6 O at 2.00–2.48 Å
   Cd: 3 O at 2.34–2.48 Å
   O: 4 to 6 Mn at 2.00–2.48 Å, 0 to 1 Cd at 2.34–2.48 Å, 0 to 1 Ca at 2.22–2.32 Å

Isostructural CaACd2, A = Nd, Sm, Eu, Gd and Yb, Fm-3m (No. 225) (±0.05 eV/atom)

{"compound": "CaNdCd2", "a (Å)": "7.591", "volume per formula unit (Å³)": "109.3", "formation energy from the elements (eV/atom)": "-0.341"}
{"compound": "CaSmCd2", "a (Å)": "7.558", "volume per formula unit (Å³)": "107.9", "formation energy from the elements (eV/atom)": "-0.330"}
{"compound": "CaEuCd2", "a (Å)": "7.743", "volume per formula unit (Å³)": "116.1", "formation energy from the elements (eV/atom)": "-0.320"}
{"compound": "CaGdCd2", "a (Å)": "7.517", "volume per formula unit (Å³)": "106.2", "formation energy from the elements (eV/atom)": "-0.321"}
{"compound": "CaYbCd2", "a (Å)": "7.589", "volume per formula unit (Å³)": "109.3", "formation energy from the elements (eV/atom)": "-0.309"}

AX (Pm-3m), formation energy in kJ/mol (±5 kJ/mol per atom)

A \ X	Zn	Cd	Hg
Ce		-59	-112
Pr		-68	-121
Nd	-67	-69	-123
Gd	-68	-70	-124
Tb	-70		-125
Dy	-72	-71	-127
Tm	-72	-69	-125